Crystal structures (computed, machine-learned potential, ±0.7 kcal/mol per atom)

### BaAl2Si2O8
Space group C2/c (No. 15), 104 atoms in the conventional cell
Cell: a = 13.251 Å, b = 13.023 Å, c = 8.618 Å, β = 100.90 °
Ba ×8 at 0.1856 0.7500 0.2168; neighbours 10 O at 2.63–3.44 Å
Al ×8 at 0.3667 0.4328 0.6095; neighbours 4 O at 1.73–1.75 Å
Al ×8 at 0.0769 0.6272 0.5334; neighbours 4 O at 1.73–1.74 Å
Si ×8 at 0.0765 0.1353 0.0245; neighbours 4 O at 1.61 Å
Si ×8 at 0.8582 0.4308 0.0983; neighbours 4 O at 1.61–1.63 Å
O ×8 at 0.0467 0.1287 0.4896; neighbours 1 Si at 1.62 Å, 1 Al at 1.75 Å, 1 Ba at 2.89 Å
O ×8 at 0.0559 0.6190 0.9906; neighbours 1 Si at 1.62 Å, 1 Al at 1.73 Å, 1 Ba at 2.90 Å
O ×8 at 0.6180 0.4356 0.3960; neighbours 1 Si at 1.62 Å, 1 Al at 1.73 Å, 1 Ba at 3.09 Å
O ×8 at 0.1314 0.4461 0.9014; neighbours 1 Si at 1.61 Å, 1 Al at 1.74 Å, 1 Ba at 3.16 Å
O ×8 at 0.6358 0.6144 0.2031; neighbours 1 Si at 1.61 Å, 1 Al at 1.73 Å, 1 Ba at 2.93 Å
O ×8 at 0.2497 0.3866 0.5027; neighbours 1 Si at 1.63 Å, 1 Al at 1.75 Å, 2 Ba at 2.81–2.84 Å
O ×8 at 0.1070 0.2501 0.9749; neighbours 1 Si at 1.63 Å, 1 Al at 1.74 Å, 2 Ba at 2.63–3.44 Å
O ×8 at 0.1397 0.3855 0.2274; neighbours 1 Si at 1.61 Å, 1 Al at 1.73 Å, 1 Ba at 2.88 Å
Volume 182.5 Å³ per formula unit, formation energy -1030 kcal/mol

### Na5LiMn2O8
Space group Pnma (No. 62), 128 atoms in the conventional cell
Cell: a = 10.443 Å, b = 14.896 Å, c = 10.367 Å
Na ×8 at 0.0090 0.0044 0.7773; neighbours 5 O at 2.32–2.50 Å
Na ×8 at 0.2473 0.3964 0.7580; neighbours 6 O at 2.34–2.51 Å
Na ×4 at 0.2940 0.7500 0.4859; neighbours 5 O at 2.30–2.78 Å
Na ×8 at 0.7680 0.8625 0.7193; neighbours 7 O at 2.28–2.98 Å
Na ×4 at 0.2291 0.2500 0.5723; neighbours 7 O at 2.31–2.80 Å
Na ×8 at 0.0113 0.6124 0.5174; neighbours 6 O at 2.29–2.95 Å
Li ×8 at 0.9862 0.3604 0.0032; neighbours 4 O at 1.90–1.94 Å
Mn ×8 at 0.7480 1.0000 0.4935; neighbours 4 O at 1.68–1.71 Å
Mn ×4 at 0.0197 0.7500 0.2536; neighbours 4 O at 1.69–1.71 Å
Mn ×4 at 0.4892 0.2500 0.2297; neighbours 4 O at 1.69–1.71 Å
O ×4 at 0.6018 0.2500 0.1098; neighbours 1 Mn at 1.71 Å, 5 Na at 2.31–2.55 Å
O ×8 at 0.0496 0.3431 0.6849; neighbours 1 Mn at 1.69 Å, 4 Na at 2.29–2.61 Å
O ×8 at 0.6372 0.4910 0.1101; neighbours 1 Mn at 1.71 Å, 5 Na at 2.32–2.60 Å
O ×8 at 0.3646 0.5717 0.4489; neighbours 1 Mn at 1.70 Å, 1 Li at 1.94 Å, 3 Na at 2.35–2.78 Å
O ×8 at 0.6833 0.8976 0.4628; neighbours 1 Mn at 1.70 Å, 1 Li at 1.90 Å, 3 Na at 2.40–2.85 Å
O ×4 at 0.1793 0.7500 0.2913; neighbours 1 Mn at 1.71 Å, 4 Na at 2.34–2.46 Å
O ×8 at 0.6797 0.9637 0.8580; neighbours 1 Mn at 1.68 Å, 4 Na at 2.28–2.51 Å
O ×8 at 0.9861 0.6548 0.8155; neighbours 1 Mn at 1.69 Å, 1 Li at 1.92 Å, 3 Na at 2.42–2.98 Å
O ×4 at 0.8425 0.2500 0.3400; neighbours 1 Mn at 1.69 Å, 5 Na at 2.30–2.95 Å
O ×4 at 0.9966 0.2500 0.9104; neighbours 1 Mn at 1.71 Å, 2 Li at 1.91 Å, 2 Na at 2.32–2.80 Å
Volume 201.6 Å³ per formula unit, formation energy -682 kcal/mol

### SnAsF7
Space group R32 (No. 155), 81 atoms in the conventional cell
Cell: a = 9.079 Å, c = 16.774 Å
Sn ×9 at 0.0000 0.7386 0.5000; neighbours 6 F at 2.10–2.80 Å
As ×6 at 0.0000 0.0000 0.7003; neighbours 6 F at 1.71–1.74 Å
As ×3 at 0.6667 0.3333 0.3333; neighbours 6 F at 1.72 Å
F ×9 at 0.8229 0.8229 0.5000; neighbours 2 Sn at 2.10 Å
F ×18 at 0.1576 0.1531 0.6400; neighbours 1 As at 1.74 Å, 1 Sn at 2.54 Å
F ×18 at 0.7554 0.5121 0.3929; neighbours 1 As at 1.72 Å, 1 Sn at 2.80 Å
F ×18 at 0.9979 0.1544 0.2419; neighbours 1 As at 1.71 Å
Volume 133.0 Å³ per formula unit, formation energy -488 kcal/mol

### KTaGeO5
Space group Pna2_1 (No. 33), 64 atoms in the conventional cell
Cell: a = 13.368 Å, b = 6.641 Å, c = 11.000 Å
K ×4 at 0.8720 0.7728 0.7030; neighbours 8 O at 2.71–3.17 Å
K ×4 at 0.3902 0.2920 0.4411; neighbours 9 O at 2.71–3.24 Å
Ta ×4 at 0.7439 0.2619 0.7541; neighbours 6 O at 1.91–2.02 Å
Ta ×4 at 0.8844 0.5038 0.0014; neighbours 6 O at 1.90–2.02 Å
Ge ×4 at 0.0048 0.6772 0.2482; neighbours 4 O at 1.73–1.75 Å
Ge ×4 at 0.6827 0.5049 0.4964; neighbours 4 O at 1.73–1.75 Å
O ×4 at 0.2861 0.9411 0.1218; neighbours 2 Ta at 1.90–2.02 Å, 2 K at 2.98–3.24 Å
O ×4 at 0.7801 0.4594 0.8721; neighbours 2 Ta at 1.91–2.01 Å, 2 K at 2.91–3.05 Å
O ×4 at 0.2403 0.5379 0.1213; neighbours 1 Ge at 1.74 Å, 1 Ta at 1.99 Å, 2 K at 2.71–3.13 Å
O ×4 at 0.7354 0.0416 0.8740; neighbours 1 Ge at 1.75 Å, 1 Ta at 1.97 Å, 2 K at 2.88–3.17 Å
O ×4 at 0.1008 0.1728 0.7683; neighbours 1 Ge at 1.74 Å, 1 Ta at 1.97 Å, 1 K at 3.17 Å
O ×4 at 0.6079 0.7131 0.5238; neighbours 1 Ge at 1.73 Å, 1 Ta at 1.95 Å
O ×4 at 0.8912 0.7997 0.9600; neighbours 1 Ge at 1.73 Å, 1 Ta at 2.02 Å, 2 K at 2.84–2.93 Å
O ×4 at 0.9848 0.4967 0.8642; neighbours 1 Ge at 1.73 Å, 1 Ta at 2.02 Å, 2 K at 2.71–2.96 Å
O ×4 at 0.4962 0.9625 0.1137; neighbours 1 Ge at 1.75 Å, 1 Ta at 1.95 Å, 2 K at 2.88–2.96 Å
O ×4 at 0.8881 0.1772 0.7306; neighbours 1 Ge at 1.74 Å, 1 Ta at 2.02 Å, 2 K at 2.71–3.19 Å
Volume 122.1 Å³ per formula unit, formation energy -476 kcal/mol